## Polymorphs of MgSnV4O12 (calculated, machine-learned potential, ±12 kJ/mol)

a) C2, 242.9 Å³ per formula unit, relative energy 0.0 kJ/mol
   Mg: 6 O at 2.14–2.18 Å
   V: 4 to 5 O at 1.62–2.15 Å
   Sn: 6 O at 2.00–2.10 Å
   O: 1 to 3 V at 1.62–2.15 Å, 0 to 1 Sn at 2.00–2.10 Å, 0 to 1 Mg at 2.14–2.18 Å

b) C2, 229.9 Å³ per formula unit, relative energy 93.9 kJ/mol
   Mg: 6 O at 2.02–2.39 Å
   V: 4 to 5 O at 1.58–2.20 Å
   Sn: 6 O at 1.97–2.20 Å
   O: 1 to 2 V at 1.58–2.20 Å, 0 to 1 Sn at 1.97–2.20 Å, 0 to 1 Mg at 2.02–2.39 Å

c) C2, 244.8 Å³ per formula unit, relative energy 121.6 kJ/mol
   Mg: 6 O at 2.06–2.17 Å
   V: 4 O at 1.64–1.86 Å
   Sn: 6 O at 2.03–2.08 Å
   O: 1 to 2 V at 1.64–1.86 Å, 0 to 1 Sn at 2.03–2.08 Å, 0 to 1 Mg at 2.06–2.17 Å

---

## Polymorphs of Zn2SnO4 (±1.1 kcal/mol)

A) Imma, 80.2 Å³ per formula unit, relative energy 0.0 kcal/mol; a = 5.989 Å, b = 6.202 Å, c = 8.638 Å
   Zn (0.500, 0.250, 0.140): 4 O at 1.98–2.02 Å
   Zn (0.750, 0.750, 0.250): 6 O at 2.09–2.15 Å
   Sn (0.500, 0.000, 0.500): 6 O at 2.02–2.08 Å
   O (0.500, 0.017, 0.734): 3 Zn at 1.98–2.09 Å, 1 Sn at 2.02 Å
   O (0.768, 0.750, 0.001): 2 Zn at 2.02–2.15 Å, 2 Sn at 2.08 Å
B) Fd-3m, 79.7 Å³ per formula unit, relative energy 16.2 kcal/mol; a = 8.607 Å; origin choice 2
   Zn (0.000, 0.250, 0.750): 6 O at 2.10 Å
   Sn (0.875, 0.375, 0.375): 4 O at 1.96 Å
   O (0.744, 0.506, 0.506): 1 Sn at 1.96 Å, 3 Zn at 2.10 Å